Crystal structures (computed, ±0.7 kcal/mol per atom)

Mo3WSe4S4
Space group P3m1 (No. 156), 12 atoms in the conventional cell
Cell: a = 3.212 Å, c = 33.973 Å
Mo ×1 at 0.3333 0.6667 0.0977
Mo ×1 at 0.3333 0.6667 0.4682
Mo ×1 at 0.6667 0.3333 0.2831
W ×1 at 0.6667 0.3333 0.6539
Se ×1 at 0.3333 0.6667 0.3327
Se ×1 at 0.3333 0.6667 0.7038
Se ×1 at 0.3333 0.6667 0.2334
Se ×1 at 0.3333 0.6667 0.6040
S ×1 at 0.6667 0.3333 0.0523
S ×1 at 0.6667 0.3333 0.4228
S ×1 at 0.6667 0.3333 0.1431
S ×1 at 0.6667 0.3333 0.5136
Volume 303.5 Å³ per formula unit, formation energy -221 kcal/mol

Mo3WSe4S4
Space group P3m1 (No. 156), 12 atoms in the conventional cell
Cell: a = 3.209 Å, c = 34.415 Å
Mo ×1 at 0.6667 0.3333 0.0978
Mo ×1 at 0.6667 0.3333 0.4701
Mo ×1 at 0.0000 0.0000 0.2811
W ×1 at 0.0000 0.0000 0.6539
Se ×1 at 0.6667 0.3333 0.3302
Se ×1 at 0.0000 0.0000 0.4210
Se ×1 at 0.0000 0.0000 0.5191
Se ×1 at 0.6667 0.3333 0.2321
S ×1 at 0.6667 0.3333 0.6989
S ×1 at 0.0000 0.0000 0.0530
S ×1 at 0.0000 0.0000 0.1427
S ×1 at 0.6667 0.3333 0.6088
Volume 307.0 Å³ per formula unit, formation energy -225 kcal/mol

Mo3WSe4S4
Space group P3m1 (No. 156), 12 atoms in the conventional cell
Cell: a = 3.211 Å, c = 33.926 Å
Mo ×1 at 0.3333 0.6667 0.1007
Mo ×1 at 0.6667 0.3333 0.2794
Mo ×1 at 0.6667 0.3333 0.6576
W ×1 at 0.3333 0.6667 0.4652
Se ×1 at 0.3333 0.6667 0.7073
Se ×1 at 0.6667 0.3333 0.4152
Se ×1 at 0.6667 0.3333 0.5152
Se ×1 at 0.3333 0.6667 0.6078
S ×1 at 0.3333 0.6667 0.3249
S ×1 at 0.6667 0.3333 0.0553
S ×1 at 0.6667 0.3333 0.1462
S ×1 at 0.3333 0.6667 0.2340
Volume 302.8 Å³ per formula unit, formation energy -221 kcal/mol

MoWSe3S
Space group P3m1 (No. 156), 12 atoms in the conventional cell
Cell: a = 3.243 Å, c = 34.147 Å
Mo ×1 at 0.0000 0.0000 0.0954
Mo ×1 at 0.0000 0.0000 0.4690
W ×1 at 0.3333 0.6667 0.2855
W ×1 at 0.3333 0.6667 0.6530
Se ×1 at 0.0000 0.0000 0.3348
Se ×1 at 0.0000 0.0000 0.7023
Se ×1 at 0.3333 0.6667 0.0463
Se ×1 at 0.3333 0.6667 0.1445
Se ×1 at 0.0000 0.0000 0.2362
Se ×1 at 0.0000 0.0000 0.6037
S ×1 at 0.3333 0.6667 0.4241
S ×1 at 0.3333 0.6667 0.5139
Volume 155.5 Å³ per formula unit, formation energy -99 kcal/mol


Crystal structures (±3 kJ/mol per atom)

Mo2WSe4S2
Space group P-6m2 (No. 187), 9 atoms in the conventional cell
Cell: a = 3.229 Å, c = 27.924 Å
Mo ×2 at 0.3333 0.6667 0.7742; neighbours 6 Se at 2.51 Å
W ×1 at 0.6667 0.3333 0.0000; neighbours 6 S at 2.42 Å
Se ×2 at 0.6667 0.3333 0.7141; neighbours 3 Mo at 2.51 Å
Se ×2 at 0.6667 0.3333 0.1656; neighbours 3 Mo at 2.51 Å
S ×2 at 0.3333 0.6667 0.0553; neighbours 3 W at 2.42 Å
Volume 252.2 Å³ per formula unit, formation energy -667 kJ/mol

MoWSe2S2
Space group P-3m1 (No. 164), 12 atoms in the conventional cell
Cell: a = 3.212 Å, c = 34.450 Å
Mo ×2 at 0.3333 0.6667 0.7221; neighbours 6 S at 2.41 Å
W ×2 at 0.3333 0.6667 0.0946; neighbours 6 Se at 2.51 Å
Se ×2 at 0.3333 0.6667 0.9546; neighbours 3 W at 2.51 Å
Se ×2 at 0.6667 0.3333 0.1439; neighbours 3 W at 2.51 Å
S ×2 at 0.3333 0.6667 0.3227; neighbours 3 Mo at 2.41 Å
S ×2 at 0.6667 0.3333 0.7669; neighbours 3 Mo at 2.41 Å
Volume 153.9 Å³ per formula unit, formation energy -443 kJ/mol

MoW3Se6S2
Space group P3m1 (No. 156), 12 atoms in the conventional cell
Cell: a = 3.244 Å, c = 34.356 Å
Mo ×1 at 0.3333 0.6667 0.0989; neighbours 6 Se at 2.51 Å
W ×1 at 0.3333 0.6667 0.4659; neighbours 6 Se at 2.52 Å
W ×1 at 0.6667 0.3333 0.2825; neighbours 6 S at 2.42 Å
W ×1 at 0.6667 0.3333 0.6556; neighbours 6 Se at 2.52 Å
Se ×1 at 0.3333 0.6667 0.7046; neighbours 3 W at 2.52 Å
Se ×1 at 0.6667 0.3333 0.0501; neighbours 3 Mo at 2.51 Å
Se ×1 at 0.6667 0.3333 0.4169; neighbours 3 W at 2.52 Å
Se ×1 at 0.6667 0.3333 0.1477; neighbours 3 Mo at 2.51 Å
Se ×1 at 0.6667 0.3333 0.5149; neighbours 3 W at 2.52 Å
Se ×1 at 0.3333 0.6667 0.6066; neighbours 3 W at 2.52 Å
S ×1 at 0.3333 0.6667 0.3273; neighbours 3 W at 2.42 Å
S ×1 at 0.3333 0.6667 0.2377; neighbours 3 W at 2.42 Å
Volume 313.1 Å³ per formula unit, formation energy -814 kJ/mol

MoWSe3S
Space group P3m1 (No. 156), 12 atoms in the conventional cell
Cell: a = 3.243 Å, c = 34.714 Å
Mo ×1 at 0.3333 0.6667 0.0992; neighbours 6 S at 2.42 Å
Mo ×1 at 0.6667 0.3333 0.6554; neighbours 6 Se at 2.51 Å
W ×1 at 0.3333 0.6667 0.4679; neighbours 6 Se at 2.52 Å
W ×1 at 0.6667 0.3333 0.2804; neighbours 6 Se at 2.52 Å
Se ×1 at 0.3333 0.6667 0.3289; neighbours 3 W at 2.52 Å
Se ×1 at 0.3333 0.6667 0.7037; neighbours 3 Mo at 2.51 Å
Se ×1 at 0.6667 0.3333 0.4194; neighbours 3 W at 2.52 Å
Se ×1 at 0.6667 0.3333 0.5164; neighbours 3 W at 2.52 Å
Se ×1 at 0.3333 0.6667 0.2319; neighbours 3 W at 2.52 Å
Se ×1 at 0.3333 0.6667 0.6071; neighbours 3 Mo at 2.51 Å
S ×1 at 0.6667 0.3333 0.0550; neighbours 3 Mo at 2.42 Å
S ×1 at 0.6667 0.3333 0.1434; neighbours 3 Mo at 2.42 Å
Volume 158.0 Å³ per formula unit, formation energy -416 kJ/mol

MoW2Se4S2
Space group P3m1 (No. 156), 9 atoms in the conventional cell
Cell: a = 3.232 Å, c = 27.954 Å
Mo ×1 at 0.3333 0.6667 0.8788; neighbours 6 Se at 2.51 Å
W ×1 at 0.3333 0.6667 0.4272; neighbours 6 Se at 2.51 Å
W ×1 at 0.6667 0.3333 0.6531; neighbours 6 S at 2.42 Å
Se ×1 at 0.6667 0.3333 0.9389; neighbours 3 Mo at 2.51 Å
Se ×1 at 0.6667 0.3333 0.4876; neighbours 3 W at 2.52 Å
Se ×1 at 0.6667 0.3333 0.8187; neighbours 3 Mo at 2.51 Å
Se ×1 at 0.6667 0.3333 0.3668; neighbours 3 W at 2.51 Å
S ×1 at 0.3333 0.6667 0.5979; neighbours 3 W at 2.42 Å
S ×1 at 0.3333 0.6667 0.7083; neighbours 3 W at 2.42 Å
Volume 252.8 Å³ per formula unit, formation energy -631 kJ/mol

MoW2Se4S2
Space group P3m1 (No. 156), 9 atoms in the conventional cell
Cell: a = 3.231 Å, c = 28.274 Å
Mo ×1 at 0.6667 0.3333 0.3446; neighbours 6 Se at 2.51 Å
W ×1 at 0.3333 0.6667 0.1215; neighbours 6 S at 2.42 Å
W ×1 at 0.3333 0.6667 0.5749; neighbours 6 Se at 2.51 Å
Se ×1 at 0.3333 0.6667 0.4040; neighbours 3 Mo at 2.51 Å
Se ×1 at 0.6667 0.3333 0.5151; neighbours 3 W at 2.52 Å
Se ×1 at 0.6667 0.3333 0.6345; neighbours 3 W at 2.51 Å
Se ×1 at 0.3333 0.6667 0.2852; neighbours 3 Mo at 2.51 Å
S ×1 at 0.6667 0.3333 0.0670; neighbours 3 W at 2.42 Å
S ×1 at 0.6667 0.3333 0.1761; neighbours 3 W at 2.42 Å
Volume 255.6 Å³ per formula unit, formation energy -633 kJ/mol